Relaxed crystal structures (calculated, ±0.03 eV/atom)

MoW3Te4S4
Space group P3m1 (No. 156), 12 atoms in the conventional cell
Cell: a = 3.317 Å, c = 35.745 Å
Te ×1 at 0.6667 0.3333 0.3442
Te ×1 at 0.0000 0.0000 0.0378
Te ×1 at 0.0000 0.0000 0.1429
Te ×1 at 0.6667 0.3333 0.2386
Mo ×1 at 0.6667 0.3333 0.0903
W ×1 at 0.6667 0.3333 0.4761
W ×1 at 0.0000 0.0000 0.2915
W ×1 at 0.0000 0.0000 0.6450
S ×1 at 0.6667 0.3333 0.6874
S ×1 at 0.0000 0.0000 0.4337
S ×1 at 0.0000 0.0000 0.5185
S ×1 at 0.6667 0.3333 0.6026
Volume 340.6 Å³ per formula unit, formation energy -0.461 eV/atom

---

MoW3Te4S4
Space group P3m1 (No. 156), 12 atoms in the conventional cell
Cell: a = 3.322 Å, c = 35.610 Å
Te ×1 at 0.3333 0.6667 0.7149
Te ×1 at 0.6667 0.3333 0.4071
Te ×1 at 0.6667 0.3333 0.5130
Te ×1 at 0.3333 0.6667 0.6091
Mo ×1 at 0.3333 0.6667 0.1060
W ×1 at 0.3333 0.6667 0.4600
W ×1 at 0.6667 0.3333 0.2748
W ×1 at 0.6667 0.3333 0.6621
S ×1 at 0.3333 0.6667 0.3173
S ×1 at 0.6667 0.3333 0.0636
S ×1 at 0.6667 0.3333 0.1485
S ×1 at 0.3333 0.6667 0.2323
Volume 340.3 Å³ per formula unit, formation energy -0.424 eV/atom

---

Mo3WTe2S6
Space group P3m1 (No. 156), 12 atoms in the conventional cell
Cell: a = 3.231 Å, c = 33.780 Å
Te ×1 at 0.6667 0.3333 0.7148
Te ×1 at 0.6667 0.3333 0.6015
Mo ×1 at 0.6667 0.3333 0.1014
Mo ×1 at 0.6667 0.3333 0.4616
Mo ×1 at 0.0000 0.0000 0.6583
W ×1 at 0.0000 0.0000 0.2817
S ×1 at 0.6667 0.3333 0.3274
S ×1 at 0.0000 0.0000 0.0559
S ×1 at 0.0000 0.0000 0.4161
S ×1 at 0.0000 0.0000 0.1470
S ×1 at 0.0000 0.0000 0.5071
S ×1 at 0.6667 0.3333 0.2360
Volume 305.3 Å³ per formula unit, formation energy -0.705 eV/atom

---

MoW3Te4S4
Space group P3m1 (No. 156), 12 atoms in the conventional cell
Cell: a = 3.325 Å, c = 35.387 Å
Te ×1 at 0.6667 0.3333 0.3367
Te ×1 at 0.6667 0.3333 0.7070
Te ×1 at 0.6667 0.3333 0.2303
Te ×1 at 0.6667 0.3333 0.6007
Mo ×1 at 0.6667 0.3333 0.4686
W ×1 at 0.6667 0.3333 0.0969
W ×1 at 0.0000 0.0000 0.2835
W ×1 at 0.0000 0.0000 0.6539
S ×1 at 0.0000 0.0000 0.0542
S ×1 at 0.0000 0.0000 0.4260
S ×1 at 0.0000 0.0000 0.1397
S ×1 at 0.0000 0.0000 0.5112
Volume 338.9 Å³ per formula unit, formation energy -0.427 eV/atom

---

MoW2Te4S2
Space group P3m1 (No. 156), 9 atoms in the conventional cell
Cell: a = 3.381 Å, c = 28.772 Å
Te ×1 at 0.3333 0.6667 0.0551
Te ×1 at 0.3333 0.6667 0.5099
Te ×1 at 0.3333 0.6667 0.1839
Te ×1 at 0.3333 0.6667 0.6391
Mo ×1 at 0.0000 0.0000 0.1194
W ×1 at 0.0000 0.0000 0.5746
W ×1 at 0.3333 0.6667 0.3469
S ×1 at 0.0000 0.0000 0.3989
S ×1 at 0.0000 0.0000 0.2949
Volume 284.9 Å³ per formula unit, formation energy -0.351 eV/atom

---

Mo3WTe4S4
Space group P3m1 (No. 156), 12 atoms in the conventional cell
Cell: a = 3.317 Å, c = 35.604 Å
Te ×1 at 0.3333 0.6667 0.7145
Te ×1 at 0.6667 0.3333 0.4074
Te ×1 at 0.6667 0.3333 0.5130
Te ×1 at 0.3333 0.6667 0.6090
Mo ×1 at 0.3333 0.6667 0.1060
Mo ×1 at 0.3333 0.6667 0.4602
Mo ×1 at 0.6667 0.3333 0.6619
W ×1 at 0.6667 0.3333 0.2748
S ×1 at 0.3333 0.6667 0.3174
S ×1 at 0.6667 0.3333 0.0636
S ×1 at 0.6667 0.3333 0.1485
S ×1 at 0.3333 0.6667 0.2323
Volume 339.2 Å³ per formula unit, formation energy -0.529 eV/atom

* * *

Crystal structures of Li4CrW2TeO12 (±13 kJ/mol)

1) P1, 198.4 Å³ per formula unit, relative energy 53.8 kJ/mol
   Li: 6 O at 1.93–2.47 Å
   Cr: 6 O at 1.96–2.00 Å
   Te: 6 O at 1.92–2.03 Å
   W: 6 O at 1.86–2.05 Å
   O: 0 to 1 Te at 1.92–2.03 Å, 1 to 3 Li at 1.93–2.47 Å, 1 W at 1.86–2.05 Å, 0 to 1 Cr at 1.96–2.00 Å
2) P1, 202.3 Å³ per formula unit, relative energy 14.8 kJ/mol
   Li: 3 to 6 O at 1.87–2.48 Å
   Cr: 6 O at 1.95–2.08 Å
   Te: 5 to 6 O at 1.84–2.40 Å
   W: 6 O at 1.76–2.18 Å
   O: 0 to 1 Te at 1.84–2.40 Å, 1 to 3 Li at 1.87–2.48 Å, 1 W at 1.76–2.18 Å, 0 to 1 Cr at 1.95–2.08 Å
3) P1, 201.9 Å³ per formula unit, relative energy 0.0 kJ/mol
   Li: 4 to 6 O at 1.87–2.46 Å
   Cr: 6 O at 1.95–2.04 Å
   Te: 5 to 6 O at 1.86–2.39 Å
   W: 6 O at 1.74–2.17 Å
   O: 0 to 1 Te at 1.86–2.39 Å, 1 to 3 Li at 1.87–2.46 Å, 1 W at 1.74–2.17 Å, 0 to 1 Cr at 1.95–2.04 Å
4) P1, 201.7 Å³ per formula unit, relative energy 7.0 kJ/mol
   Li: 3 to 6 O at 1.88–2.38 Å
   Cr: 6 O at 1.95–2.06 Å
   Te: 5 to 6 O at 1.87–2.42 Å
   W: 6 O at 1.75–2.12 Å
   O: 0 to 1 Te at 1.87–2.42 Å, 1 to 3 Li at 1.88–2.38 Å, 1 W at 1.75–2.12 Å, 0 to 1 Cr at 1.95–2.06 Å

* * *

Crystal structures of Zn2WTeO6 (±1.5 kcal/mol)

1) P1, 147.0 Å³ per formula unit, relative energy 13.6 kcal/mol; a = 5.167 Å, b = 5.370 Å, c = 5.758 Å, α = 74.1 °, β = 88.8 °, γ = 73.5 °
   Zn: 3 to 5 O at 1.93–2.09 Å
   Te: 2 O at 1.91 Å
   W: 6 O at 1.76–2.26 Å
   O: 1 W at 1.76–2.26 Å, 0 to 2 Zn at 1.93–2.09 Å, 0 to 1 Te at 1.91 Å
2) Pc, 134.2 Å³ per formula unit, relative energy 0.0 kcal/mol; a = 5.656 Å, b = 4.941 Å, c = 11.041 Å, β = 119.6 °
   Zn: 3 to 5 O at 1.93–2.14 Å
   Te: 3 O at 2.01–2.14 Å
   W: 6 O at 1.76–2.34 Å
   O: 0 to 1 Te at 2.01–2.14 Å, 1 W at 1.76–2.34 Å, 1 to 2 Zn at 1.93–2.14 Å

* * *

Crystal structures of MgWTe3O12 (±3 kcal/mol)

1) P1, 218.0 Å³ per formula unit, energy above the lowest 1.7 kcal/mol
   Mg: 6 O at 1.99–2.34 Å
   Te: 4 to 6 O at 1.84–2.13 Å
   W: 6 O at 1.72–2.26 Å
   O: 0 to 2 Te at 1.84–2.13 Å, 0 to 1 Mg at 1.99–2.34 Å, 0 to 1 W at 1.72–2.26 Å

2) P1, 225.4 Å³ per formula unit, energy above the lowest 4.4 kcal/mol
   Mg: 6 O at 1.99–2.53 Å
   Te: 5 to 6 O at 1.84–2.42 Å
   W: 6 O at 1.78–2.18 Å
   O: 0 to 2 Te at 1.84–2.42 Å, 0 to 1 W at 1.78–2.18 Å, 0 to 1 Mg at 1.99–2.53 Å

3) P1, 220.6 Å³ per formula unit, energy above the lowest 0.0 kcal/mol
   Mg: 6 O at 2.01–2.18 Å
   Te: 3 to 6 O at 1.83–1.99 Å
   W: 6 O at 1.71–2.40 Å
   O: 0 to 2 Te at 1.83–1.99 Å, 0 to 1 Mg at 2.01–2.18 Å, 0 to 1 W at 1.71–2.40 Å

4) P1, 208.9 Å³ per formula unit, energy above the lowest 18.0 kcal/mol
   Mg: 6 O at 2.03–2.15 Å
   Te: 6 O at 1.84–2.33 Å
   W: 6 O at 1.80–2.13 Å
   O: 1 to 2 Te at 1.84–2.33 Å, 0 to 1 Mg at 2.03–2.15 Å, 0 to 1 W at 1.80–2.13 Å

* * *

Relaxed crystal structures (±0.03 eV per atom)

MoW3Te2S6
Space group P3m1 (No. 156), 12 atoms in the conventional cell
Cell: a = 3.229 Å, c = 33.906 Å
Te ×1 at 0.3333 0.6667 0.0364; neighbours 3 Mo at 2.67 Å, 6 Te at 3.23 Å
Te ×1 at 0.3333 0.6667 0.1493; neighbours 3 Mo at 2.67 Å, 6 Te at 3.23 Å
Mo ×1 at 0.0000 0.0000 0.0928; neighbours 6 Te at 2.67 Å, 6 Mo at 3.23 Å
W ×1 at 0.0000 0.0000 0.4700; neighbours 6 S at 2.42 Å
W ×1 at 0.3333 0.6667 0.2902; neighbours 6 S at 2.42 Å
W ×1 at 0.3333 0.6667 0.6499; neighbours 6 S at 2.42 Å
S ×1 at 0.0000 0.0000 0.3357; neighbours 3 W at 2.42 Å
S ×1 at 0.0000 0.0000 0.6954; neighbours 3 W at 2.42 Å
S ×1 at 0.3333 0.6667 0.4245; neighbours 3 W at 2.42 Å
S ×1 at 0.3333 0.6667 0.5155; neighbours 3 W at 2.42 Å
S ×1 at 0.0000 0.0000 0.2447; neighbours 3 W at 2.42 Å
S ×1 at 0.0000 0.0000 0.6044; neighbours 3 W at 2.42 Å
Volume 306.2 Å³ per formula unit, formation energy -8.08 eV per formula unit

MoW3Te4S4
Space group P3m1 (No. 156), 12 atoms in the conventional cell
Cell: a = 3.319 Å, c = 35.570 Å
Te ×1 at 0.0000 0.0000 0.0445; neighbours 3 Mo at 2.68 Å
Te ×1 at 0.0000 0.0000 0.4155; neighbours 3 W at 2.69 Å
Te ×1 at 0.0000 0.0000 0.1500; neighbours 3 Mo at 2.68 Å
Te ×1 at 0.0000 0.0000 0.5215; neighbours 3 W at 2.69 Å
Mo ×1 at 0.6667 0.3333 0.0971; neighbours 6 Te at 2.68 Å, 6 Mo at 3.32 Å
W ×1 at 0.6667 0.3333 0.4685; neighbours 6 Te at 2.69 Å, 6 W at 3.32 Å
W ×1 at 0.0000 0.0000 0.2829; neighbours 6 S at 2.44 Å
W ×1 at 0.0000 0.0000 0.6543; neighbours 6 S at 2.44 Å
S ×1 at 0.6667 0.3333 0.3255; neighbours 3 W at 2.44 Å
S ×1 at 0.6667 0.3333 0.6969; neighbours 3 W at 2.44 Å
S ×1 at 0.6667 0.3333 0.2404; neighbours 3 W at 2.44 Å
S ×1 at 0.6667 0.3333 0.6117; neighbours 3 W at 2.44 Å
Volume 339.3 Å³ per formula unit, formation energy -5.53 eV per formula unit

MoWTe3S
Space group P3m1 (No. 156), 12 atoms in the conventional cell
Cell: a = 3.418 Å, c = 35.641 Å
Te ×1 at 0.6667 0.3333 0.7125; neighbours 3 W at 2.70 Å
Te ×1 at 0.0000 0.0000 0.0477; neighbours 3 W at 2.70 Å
Te ×1 at 0.0000 0.0000 0.4102; neighbours 3 Mo at 2.70 Å
Te ×1 at 0.0000 0.0000 0.1512; neighbours 3 W at 2.70 Å
Te ×1 at 0.0000 0.0000 0.5135; neighbours 3 Mo at 2.70 Å
Te ×1 at 0.6667 0.3333 0.6090; neighbours 3 W at 2.70 Å
Mo ×1 at 0.6667 0.3333 0.4619; neighbours 6 Te at 2.70 Å, 6 Mo at 3.42 Å
Mo ×1 at 0.0000 0.0000 0.2809; neighbours 6 S at 2.47 Å
W ×1 at 0.6667 0.3333 0.0994; neighbours 6 Te at 2.70 Å, 6 W at 3.42 Å
W ×1 at 0.0000 0.0000 0.6608; neighbours 6 Te at 2.70 Å, 6 W at 3.42 Å
S ×1 at 0.6667 0.3333 0.3225; neighbours 3 Mo at 2.47 Å
S ×1 at 0.6667 0.3333 0.2393; neighbours 3 Mo at 2.47 Å
Volume 180.3 Å³ per formula unit, formation energy -1.86 eV per formula unit

MoWTe2S2
Space group P3m1 (No. 156), 6 atoms in the conventional cell
Cell: a = 3.314 Å, c = 21.524 Å
Te ×1 at 0.0000 0.0000 0.5419; neighbours 3 Mo at 2.68 Å
Te ×1 at 0.0000 0.0000 0.3674; neighbours 3 Mo at 2.68 Å
Mo ×1 at 0.3333 0.6667 0.4547; neighbours 6 Te at 2.68 Å, 6 Mo at 3.31 Å
W ×1 at 0.0000 0.0000 0.1472; neighbours 6 S at 2.44 Å
S ×1 at 0.3333 0.6667 0.0768; neighbours 3 W at 2.44 Å
S ×1 at 0.3333 0.6667 0.2177; neighbours 3 W at 2.44 Å
Volume 204.8 Å³ per formula unit, formation energy -2.96 eV per formula unit

* * *

Crystal structures of WTeO6 (±7 meV/atom)

1) Fm-3m, 106.0 Å³ per formula unit, energy above the lowest 44 meV/atom
   Te: 6 O at 1.88 Å
   W: 6 O at 1.88 Å
   O: 1 Te at 1.88 Å, 1 W at 1.88 Å

2) P2_1/c, 96.0 Å³ per formula unit, energy above the lowest 6 meV/atom
   Te: 6 O at 1.89 Å
   W: 6 O at 1.89 Å
   O: 1 W at 1.89 Å, 1 Te at 1.89 Å
   O: 1 Te at 1.89 Å, 1 W at 1.89 Å
   O: 1 Te at 1.89 Å, 1 W at 1.90 Å

3) R-3, 94.2 Å³ per formula unit, energy above the lowest 0 meV/atom
   Te: 6 O at 1.89 Å
   W: 6 O at 1.89 Å
   O: 1 Te at 1.89 Å, 1 W at 1.89 Å

* * *

Crystal structures of W3Te2S4 (±6 kJ/mol)

a) P3m1, 259.8 Å³ per formula unit, energy above the lowest 3.0 kJ/mol; a = 3.262 Å, c = 28.200 Å
   Te: 3 W at 2.68 Å, 6 Te at 3.26 Å
   W: 0 to 6 S at 2.43 Å, 0 to 6 Te at 2.68 Å, 0 to 6 W at 3.26 Å
   S: 3 W at 2.43 Å

b) P-6m2, 268.9 Å³ per formula unit, energy above the lowest 0.0 kJ/mol; a = 3.261 Å, c = 29.194 Å
   Te: 3 W at 2.68 Å, 6 Te at 3.26 Å
   W: 0 to 6 S at 2.43 Å, 0 to 6 Te at 2.68 Å, 0 to 6 W at 3.26 Å
   S: 3 W at 2.43 Å

* * *

Mixtures of solids and their lowest-energy products at 0 K

WTe2 + UTe3: no products of lower energy found

3 Dy2O3 + 5 Ga2O3 ⟶ 2 Dy3Ga5O12
Formation energies (kJ/mol): Dy2O3 -1871; Ga2O3 -1099; Dy3Ga5O12 -5707.
ΔE = 2×(-5707) − 3×(-1871) − 5×(-1099) = -306 ± 60 kJ/mol

RhCl3 + BeCl2: no products of lower energy found

2 NbF5 + 5 Sr ⟶ 2 Nb + 5 SrF2
Formation energies (kJ/mol): NbF5 -1830; Sr 0; Nb 0; SrF2 -1232.
ΔE = 2×(0) + 5×(-1232) − 2×(-1830) − 5×(0) = -2500 ± 30 kJ/mol

CdTe + Er2Te3: no products of lower energy found

Fe2O3 + CuO: no products of lower energy found

* * *

Crystal structures of YCuTe2 (±3 kJ/mol)

a) P3m1, 111.0 Å³ per formula unit, energy above the lowest 3.8 kJ/mol; a = 4.322 Å, c = 6.860 Å
   Y (0.000, 0.000, 0.990): 6 Te at 3.00–3.12 Å, 3 Cu at 3.60 Å, 6 Y at 4.32 Å
   Cu (0.333, 0.667, 0.368): 4 Te at 2.60 Å, 3 Y at 3.60 Å
   Te (0.333, 0.667, 0.746): 1 Cu at 2.60 Å, 3 Y at 3.00 Å
   Te (0.667, 0.333, 0.262): 3 Cu at 2.60 Å, 3 Y at 3.12 Å

b) P2/m, 109.5 Å³ per formula unit, energy above the lowest 0.0 kJ/mol; a = 6.857 Å, b = 4.297 Å, c = 7.435 Å, β = 90.9 °
   Y (0.500, 0.000, 0.000): 6 Te at 3.07–3.12 Å, 4 Cu at 3.47 Å, 6 Y at 4.29 Å
   Y (0.500, 0.500, 0.500): 6 Te at 3.01–3.05 Å, 2 Cu at 3.50 Å, 6 Y at 4.29 Å
   Cu (0.144, 0.500, 0.158): 4 Te at 2.59–2.65 Å, 1 Cu at 3.05 Å, 3 Y at 3.47–3.50 Å
   Te (0.764, 0.000, 0.663): 2 Cu at 2.60 Å, 3 Y at 3.05–3.12 Å
   Te (0.758, 0.500, 0.177): 2 Cu at 2.59–2.65 Å, 3 Y at 3.01–3.07 Å

* * *

Mixtures of solids and their lowest-energy products at 0 K

5 Y2Te3 + 10 Ce -> 10 CeTe + Y8Te3 + 2 YTe
Formation energies (kJ/mol): Y2Te3 -811.8; Ce 0.0; CeTe -330.3; Y8Te3 -935.5; YTe -296.4.
ΔE = 10×(-330.3) + 1×(-935.5) + 2×(-296.4) − 5×(-811.8) − 10×(0.0) ≈ -772 ± 130 kJ/mol

EuF3 + Fe: no products of lower energy found